Crystal structure (calculated, from a machine-learned potential, ±0.03 eV per atom)

### Mn3V2O8
Space group Cmce (No. 64), 52 atoms in the conventional cell
Cell: a = 6.208 Å, b = 11.698 Å, c = 8.462 Å
Mn ×8 at 0.2500 0.3625 0.7500; neighbours 6 O at 2.08–2.23 Å
Mn ×4 at 0.5000 0.5000 0.0000; neighbours 6 O at 2.11–2.20 Å
V ×8 at 0.0000 0.3801 0.1197; neighbours 4 O at 1.70–1.79 Å
O ×16 at 0.2239 0.3826 0.0037; neighbours 1 V at 1.70 Å, 2 Mn at 2.17–2.20 Å
O ×8 at 0.0000 0.0005 0.2493; neighbours 1 V at 1.79 Å, 3 Mn at 2.11–2.23 Å
O ×8 at 0.5000 0.2547 0.2743; neighbours 1 V at 1.72 Å, 2 Mn at 2.08 Å
Volume 153.6 Å³ per formula unit, formation energy -30.33 eV per formula unit